Crystal structure (calculated, ±4 kJ/mol per atom)

K2ThN6O18
Space group P-3 (No. 147), 81 atoms in the conventional cell
Cell: a = 13.555 Å, c = 6.613 Å
K ×6 at 0.3230 0.3151 0.2166; neighbours 11 O at 2.73–3.51 Å
Th ×1 at 0.0000 0.0000 0.0000; neighbours 12 O at 2.56 Å
Th ×2 at 0.3333 0.6667 0.4971; neighbours 12 O at 2.52–2.58 Å
N ×6 at 0.1796 0.0046 0.2743; neighbours 3 O at 1.20–1.28 Å
N ×6 at 0.1987 0.4682 0.2223; neighbours 3 O at 1.21–1.28 Å
N ×6 at 0.5192 0.1337 0.2394; neighbours 3 O at 1.21–1.28 Å
O ×6 at 0.5779 0.1255 0.3833; neighbours 1 N at 1.28 Å, 1 Th at 2.57 Å, 1 K at 2.86 Å
O ×6 at 0.2043 0.0701 0.1202; neighbours 1 N at 1.28 Å, 1 Th at 2.56 Å, 2 K at 2.95–3.15 Å
O ×6 at 0.0679 0.1425 0.2934; neighbours 1 N at 1.27 Å, 1 Th at 2.56 Å, 1 K at 3.10 Å
O ×6 at 0.5293 0.2312 0.2177; neighbours 1 N at 1.27 Å, 1 Th at 2.52 Å, 1 K at 3.51 Å
O ×6 at 0.2008 0.5610 0.1965; neighbours 1 N at 1.26 Å, 1 Th at 2.58 Å
O ×6 at 0.2503 0.4619 0.3796; neighbours 1 N at 1.28 Å, 1 Th at 2.54 Å, 1 K at 2.84 Å
O ×6 at 0.1527 0.3884 0.1064; neighbours 1 N at 1.21 Å, 2 K at 2.73–3.02 Å
O ×6 at 0.2514 0.0120 0.3905; neighbours 1 N at 1.20 Å, 1 K at 2.79 Å
O ×6 at 0.4589 0.0537 0.1325; neighbours 1 N at 1.21 Å, 2 K at 2.86–3.46 Å
Volume 350.8 Å³ per formula unit, formation energy -2613 kJ/mol